# Crystal structures (calculated, ±0.7 kcal/mol per atom)

### RbNi2F6
Space group Imma (No. 74), 36 atoms in the conventional cell
Cell: a = 6.992 Å, b = 7.318 Å, c = 9.804 Å
Rb ×4 at 0.5000 0.7500 0.6273; neighbours 16 F at 2.86–3.62 Å
Ni ×4 at 0.2500 0.7500 0.2500; neighbours 6 F at 1.94–1.99 Å
Ni ×4 at 0.0000 0.5000 0.5000; neighbours 6 F at 1.81–1.95 Å
F ×16 at 0.3136 0.5464 0.1235; neighbours 2 Ni at 1.81–1.99 Å, 3 Rb at 3.08–3.62 Å
F ×4 at 0.0000 0.7500 0.1641; neighbours 2 Ni at 1.94 Å, 1 Rb at 2.86 Å
F ×4 at 0.0000 0.7500 0.5693; neighbours 2 Ni at 1.95 Å, 3 Rb at 2.97–3.54 Å
Volume 125.4 Å³ per formula unit, formation energy -474 kcal/mol

---

### Rb2TlNiF6
Space group Fm-3m (No. 225), 40 atoms in the conventional cell
Cell: a = 8.627 Å
Rb ×8 at 0.7500 0.7500 0.2500; neighbours 12 F at 3.05 Å
Tl ×4 at 0.0000 0.0000 0.0000; neighbours 6 F at 2.32 Å
Ni ×4 at 0.0000 0.0000 0.5000; neighbours 6 F at 1.99 Å
F ×24 at 0.7310 0.0000 0.0000; neighbours 1 Ni at 1.99 Å, 1 Tl at 2.32 Å, 4 Rb at 3.05 Å
Volume 160.5 Å³ per formula unit, formation energy -551 kcal/mol

---

### NiXeSb3F23
Space group P2_1/c (No. 14), 112 atoms in the conventional cell
Cell: a = 10.602 Å, b = 10.465 Å, c = 18.262 Å, β = 124.88 °
Ni ×2 at 0.0000 0.5000 0.5000; neighbours 6 F at 1.99 Å
Ni ×2 at 0.5000 0.0000 0.5000; neighbours 6 F at 1.98 Å
Sb ×4 at 0.2870 0.7086 0.4941; neighbours 6 F at 1.84–1.94 Å
Sb ×4 at 0.8063 0.7940 0.5109; neighbours 6 F at 1.84–1.93 Å
Sb ×4 at 0.2662 0.9942 0.2467; neighbours 6 F at 1.85–1.93 Å
Xe ×4 at 0.7050 0.9477 0.2466; neighbours 5 F at 1.81–1.84 Å
F ×4 at 0.8271 0.0631 0.2416; neighbours 1 Xe at 1.81 Å
F ×4 at 0.7525 0.0482 0.3415; neighbours 1 Xe at 1.83 Å
F ×4 at 0.6938 0.8847 0.1490; neighbours 1 Xe at 1.84 Å
F ×4 at 0.5588 0.0674 0.1735; neighbours 1 Xe at 1.84 Å
F ×4 at 0.8921 0.8670 0.3188; neighbours 1 Xe at 1.84 Å
F ×4 at 0.1304 0.5863 0.4686; neighbours 1 Sb at 1.93 Å, 1 Ni at 1.99 Å
F ×4 at 0.4057 0.6593 0.6150; neighbours 1 Sb at 1.88 Å
F ×4 at 0.3845 0.5866 0.4705; neighbours 1 Sb at 1.84 Å
F ×4 at 0.4478 0.8301 0.5243; neighbours 1 Sb at 1.94 Å, 1 Ni at 1.99 Å
F ×4 at 0.1742 0.7616 0.3761; neighbours 1 Sb at 1.85 Å
F ×4 at 0.1899 0.8287 0.5198; neighbours 1 Sb at 1.85 Å
F ×4 at 0.9573 0.6674 0.5334; neighbours 1 Sb at 1.93 Å, 1 Ni at 1.99 Å
F ×4 at 0.9446 0.9225 0.5366; neighbours 1 Sb at 1.84 Å
F ×4 at 0.7363 0.8002 0.3902; neighbours 1 Sb at 1.88 Å
F ×4 at 0.6523 0.9203 0.4841; neighbours 1 Sb at 1.93 Å, 1 Ni at 1.98 Å
F ×4 at 0.6662 0.6646 0.4821; neighbours 1 Sb at 1.85 Å
F ×4 at 0.8702 0.7897 0.6290; neighbours 1 Sb at 1.85 Å
F ×4 at 0.3427 0.9754 0.3700; neighbours 1 Sb at 1.92 Å, 1 Ni at 1.99 Å
F ×4 at 0.4639 0.9650 0.2751; neighbours 1 Sb at 1.87 Å
F ×4 at 0.3161 0.1682 0.2669; neighbours 1 Sb at 1.87 Å
F ×4 at 0.1899 0.0203 0.1234; neighbours 1 Sb at 1.93 Å, 1 Ni at 2.00 Å
F ×4 at 0.0716 0.0262 0.2184; neighbours 1 Sb at 1.85 Å
F ×4 at 0.2283 0.8207 0.2273; neighbours 1 Sb at 1.85 Å
Volume 415.5 Å³ per formula unit, formation energy -1247 kcal/mol